Crystal structures (calculated, ±0.7 kcal/mol per atom)

LiMnP4O12
Space group C2/c (No. 15), 72 atoms in the conventional cell
Cell: a = 8.039 Å, b = 10.948 Å, c = 9.478 Å, β = 91.10 °
Li ×4 at 0.5000 0.6735 0.2500; neighbours 4 O at 1.83–2.15 Å
Mn ×4 at 0.5000 0.3867 0.2500; neighbours 6 O at 1.88–2.15 Å
P ×8 at 0.5570 0.8248 0.9635; neighbours 4 O at 1.45–1.61 Å
P ×8 at 0.7600 0.0452 0.0297; neighbours 4 O at 1.47–1.59 Å
O ×8 at 0.5256 0.7831 0.1061; neighbours 1 P at 1.45 Å, 1 Li at 1.83 Å
O ×8 at 0.6118 0.2628 0.3512; neighbours 1 P at 1.51 Å, 1 Mn at 1.88 Å
O ×8 at 0.8779 0.0198 0.1527; neighbours 1 P at 1.51 Å, 1 Mn at 1.97 Å, 1 Li at 2.15 Å
O ×8 at 0.1769 0.8760 0.0833; neighbours 1 P at 1.47 Å, 1 Mn at 2.15 Å
O ×8 at 0.2962 0.9219 0.5418; neighbours 2 P at 1.57–1.59 Å
O ×8 at 0.5966 0.0972 0.0992; neighbours 2 P at 1.59–1.61 Å
Volume 208.5 Å³ per formula unit, formation energy -998 kcal/mol

LiMnP2O7
Space group P1 (No. 1), 22 atoms in the conventional cell
Cell: a = 6.023 Å, b = 6.511 Å, c = 7.566 Å, α = 103.47 °, β = 96.98 °, γ = 110.04 °
Li ×1 at 0.9713 0.3039 0.9344; neighbours 4 O at 1.93–2.06 Å
Li ×1 at 0.0225 0.8196 0.4529; neighbours 3 O at 1.97–2.05 Å
Mn ×1 at 0.6885 0.3591 0.2287; neighbours 6 O at 1.87–2.22 Å
Mn ×1 at 0.3163 0.6245 0.7797; neighbours 6 O at 1.86–2.22 Å
P ×1 at 0.5846 0.8274 0.2166; neighbours 4 O at 1.49–1.64 Å
P ×1 at 0.2542 0.4707 0.3319; neighbours 4 O at 1.50–1.58 Å
P ×1 at 0.7506 0.5158 0.6813; neighbours 4 O at 1.51–1.59 Å
P ×1 at 0.4122 0.1643 0.7936; neighbours 4 O at 1.50–1.62 Å
O ×1 at 0.4002 0.7620 0.0367; neighbours 1 P at 1.52 Å, 1 Mn at 1.86 Å
O ×1 at 0.7640 0.7120 0.2123; neighbours 1 P at 1.51 Å, 1 Li at 2.05 Å, 1 Mn at 2.22 Å
O ×1 at 0.0156 0.4236 0.2031; neighbours 1 P at 1.53 Å, 1 Mn at 1.91 Å, 1 Li at 1.95 Å
O ×1 at 0.3651 0.3113 0.2338; neighbours 1 P at 1.52 Å, 1 Mn at 1.87 Å
O ×1 at 0.4175 0.7285 0.3566; neighbours 2 P at 1.58–1.64 Å
O ×1 at 0.6976 0.0797 0.3070; neighbours 1 P at 1.49 Å, 1 Mn at 2.06 Å
O ×1 at 0.7909 0.5442 0.4932; neighbours 1 P at 1.51 Å, 1 Li at 1.97 Å, 1 Mn at 1.98 Å
O ×1 at 0.2220 0.4535 0.5221; neighbours 1 P at 1.50 Å, 1 Mn at 1.91 Å
O ×1 at 0.2753 0.9133 0.6932; neighbours 1 P at 1.51 Å, 1 Li at 2.04 Å, 1 Mn at 2.21 Å
O ×1 at 0.5583 0.2639 0.6462; neighbours 2 P at 1.59–1.62 Å
O ×1 at 0.6484 0.6841 0.7777; neighbours 1 P at 1.52 Å, 1 Mn at 1.91 Å
O ×1 at 0.9793 0.5343 0.8036; neighbours 1 P at 1.51 Å, 1 Mn at 1.95 Å, 1 Li at 1.97 Å
O ×1 at 0.2503 0.2921 0.8364; neighbours 1 P at 1.50 Å, 1 Li at 1.93 Å, 1 Mn at 2.22 Å
O ×1 at 0.6155 0.2122 0.9590; neighbours 1 P at 1.53 Å, 1 Mn at 1.96 Å, 1 Li at 2.06 Å
Volume 132.2 Å³ per formula unit, formation energy -618 kcal/mol

Li3Mn2P3O12
Space group P2_1/c (No. 14), 80 atoms in the conventional cell
Cell: a = 8.171 Å, b = 8.642 Å, c = 14.252 Å, β = 122.14 °
Li ×4 at 0.7222 0.0024 0.1679; neighbours 4 O at 1.96–1.99 Å
Li ×4 at 0.0146 0.2128 0.8319; neighbours 6 O at 1.94–2.47 Å
Li ×4 at 0.6016 0.0969 0.6913; neighbours 4 O at 1.85–2.00 Å
Mn ×4 at 0.1406 0.9616 0.3905; neighbours 6 O at 1.83–2.14 Å
Mn ×4 at 0.3357 0.9670 0.0951; neighbours 6 O at 1.90–2.50 Å
P ×4 at 0.9535 0.6079 0.3410; neighbours 4 O at 1.52–1.56 Å
P ×4 at 0.2500 0.8795 0.6394; neighbours 4 O at 1.50–1.57 Å
P ×4 at 0.4544 0.2457 0.9955; neighbours 4 O at 1.51–1.55 Å
O ×4 at 0.2537 0.3135 0.9410; neighbours 1 P at 1.51 Å, 1 Li at 1.94 Å, 1 Mn at 2.11 Å
O ×4 at 0.7247 0.2009 0.8391; neighbours 1 P at 1.57 Å, 1 Mn at 1.93 Å, 2 Li at 2.00–2.43 Å
O ×4 at 0.0345 0.2669 0.1998; neighbours 1 P at 1.52 Å, 1 Li at 1.98 Å, 1 Mn at 2.14 Å
O ×4 at 0.1660 0.1055 0.1054; neighbours 1 P at 1.53 Å, 1 Mn at 1.90 Å
O ×4 at 0.4871 0.1313 0.0873; neighbours 1 P at 1.55 Å, 1 Mn at 1.92 Å, 1 Li at 1.98 Å
O ×4 at 0.4742 0.1635 0.9059; neighbours 1 P at 1.54 Å, 1 Mn at 1.93 Å, 1 Li at 1.99 Å
O ×4 at 0.1432 0.9924 0.2585; neighbours 1 P at 1.56 Å, 1 Mn at 1.91 Å, 2 Li at 1.97–2.17 Å
O ×4 at 0.1429 0.5988 0.0146; neighbours 1 P at 1.52 Å, 1 Mn at 1.83 Å
O ×4 at 0.3908 0.6315 0.9421; neighbours 1 P at 1.52 Å, 1 Mn at 1.94 Å, 1 Li at 1.96 Å
O ×4 at 0.8884 0.0788 0.3203; neighbours 1 P at 1.56 Å, 2 Li at 1.96–2.04 Å, 1 Mn at 2.02 Å
O ×4 at 0.5662 0.4704 0.7946; neighbours 1 P at 1.50 Å, 1 Li at 1.85 Å, 1 Mn at 2.50 Å
O ×4 at 0.8436 0.0394 0.0809; neighbours 1 P at 1.54 Å, 2 Li at 1.98–2.47 Å, 1 Mn at 2.13 Å
Volume 213.0 Å³ per formula unit, formation energy -1145 kcal/mol

Li3Mn2P3O12
Space group P2_1/c (No. 14), 80 atoms in the conventional cell
Cell: a = 8.359 Å, b = 8.574 Å, c = 14.694 Å, β = 122.83 °
Li ×4 at 0.3635 0.9278 0.2972; neighbours 5 O at 1.96–2.21 Å
Li ×4 at 0.0494 0.2237 0.8263; neighbours 4 O at 1.90–2.03 Å
Li ×4 at 0.3853 0.2641 0.1916; neighbours 4 O at 1.88–2.07 Å
Mn ×4 at 0.6502 0.4583 0.4024; neighbours 5 O at 1.84–2.01 Å
Mn ×4 at 0.1296 0.5477 0.8880; neighbours 6 O at 1.85–2.13 Å
P ×4 at 0.5379 0.7495 0.4933; neighbours 4 O at 1.51–1.55 Å
P ×4 at 0.2420 0.6105 0.1340; neighbours 4 O at 1.52–1.57 Å
P ×4 at 0.9505 0.9121 0.8433; neighbours 4 O at 1.50–1.56 Å
O ×4 at 0.6234 0.1331 0.5707; neighbours 1 P at 1.53 Å, 1 Mn at 1.95 Å, 1 Li at 1.96 Å
O ×4 at 0.4912 0.3505 0.4308; neighbours 1 P at 1.53 Å, 1 Mn at 1.84 Å
O ×4 at 0.2345 0.0843 0.1552; neighbours 1 P at 1.56 Å, 2 Li at 1.88–2.21 Å, 1 Mn at 1.92 Å
O ×4 at 0.9075 0.4084 0.8367; neighbours 1 P at 1.54 Å, 1 Mn at 1.98 Å, 1 Li at 2.03 Å
O ×4 at 0.5379 0.6531 0.4042; neighbours 1 P at 1.55 Å, 1 Mn at 1.92 Å, 1 Li at 2.07 Å
O ×4 at 0.1406 0.6144 0.0107; neighbours 1 P at 1.53 Å, 1 Mn at 1.85 Å
O ×4 at 0.3354 0.7751 0.1769; neighbours 1 P at 1.57 Å, 1 Mn at 2.00 Å, 2 Li at 2.07–2.11 Å
O ×4 at 0.9041 0.0320 0.7528; neighbours 1 P at 1.56 Å, 1 Mn at 1.94 Å, 2 Li at 1.97 Å
O ×4 at 0.7292 0.8288 0.5625; neighbours 1 P at 1.51 Å, 1 Li at 1.90 Å, 1 Mn at 2.13 Å
O ×4 at 0.9674 0.7510 0.8088; neighbours 1 P at 1.50 Å, 1 Li at 1.93 Å, 1 Mn at 2.13 Å
O ×4 at 0.1192 0.9739 0.9465; neighbours 1 P at 1.50 Å, 1 Mn at 2.01 Å
O ×4 at 0.3939 0.4847 0.1856; neighbours 1 P at 1.52 Å, 2 Li at 1.90–1.96 Å
Volume 221.2 Å³ per formula unit, formation energy -1143 kcal/mol

LiMnP4O12
Space group C2/c (No. 15), 72 atoms in the conventional cell
Cell: a = 11.368 Å, b = 8.233 Å, c = 10.019 Å, β = 117.29 °
Li ×4 at 0.0000 0.0320 0.2500; neighbours 6 O at 1.89–2.44 Å
Mn ×4 at 0.7500 0.2500 0.0000; neighbours 6 O at 1.91–2.12 Å
P ×8 at 0.5108 0.2361 0.4748; neighbours 4 O at 1.45–1.60 Å
P ×8 at 0.1906 0.5063 0.6934; neighbours 4 O at 1.47–1.59 Å
O ×8 at 0.1495 0.3451 0.0796; neighbours 2 P at 1.59 Å
O ×8 at 0.9367 0.7463 0.5684; neighbours 1 P at 1.52 Å, 1 Mn at 1.91 Å, 1 Li at 2.44 Å
O ×8 at 0.2367 0.5636 0.8478; neighbours 1 P at 1.47 Å, 1 Mn at 2.12 Å
O ×8 at 0.0587 0.4060 0.6452; neighbours 2 P at 1.58–1.60 Å
O ×8 at 0.9699 0.1202 0.5964; neighbours 1 P at 1.45 Å, 1 Li at 1.89 Å
O ×8 at 0.2863 0.5944 0.1621; neighbours 1 P at 1.51 Å, 1 Mn at 1.96 Å, 1 Li at 2.23 Å
Volume 208.3 Å³ per formula unit, formation energy -1006 kcal/mol

Li2Mn3P5O18
Space group C2/c (No. 15), 112 atoms in the conventional cell
Cell: a = 25.020 Å, b = 4.773 Å, c = 12.313 Å, β = 92.48 °
Li ×8 at 0.1627 0.3500 0.3723; neighbours 3 O at 2.00–2.13 Å
Mn ×8 at 0.1975 0.9655 0.1193; neighbours 5 O at 1.83–2.13 Å
Mn ×4 at 0.0000 0.5000 0.0000; neighbours 6 O at 1.87–2.14 Å
P ×8 at 0.0682 0.0016 0.0897; neighbours 4 O at 1.50–1.58 Å
P ×8 at 0.2271 0.9238 0.3718; neighbours 4 O at 1.51–1.55 Å
P ×4 at 0.0000 0.7386 0.2500; neighbours 4 O at 1.49–1.59 Å
O ×8 at 0.0274 0.5840 0.3411; neighbours 1 P at 1.49 Å, 1 Mn at 2.14 Å
O ×8 at 0.0425 0.1777 0.5007; neighbours 1 P at 1.51 Å, 1 Mn at 1.87 Å
O ×8 at 0.0410 0.9558 0.2021; neighbours 2 P at 1.58 Å
O ×8 at 0.0638 0.3087 0.0633; neighbours 1 P at 1.50 Å, 1 Mn at 1.97 Å
O ×8 at 0.1252 0.9063 0.1142; neighbours 1 P at 1.52 Å, 1 Mn at 1.83 Å
O ×8 at 0.1936 0.0394 0.4642; neighbours 1 P at 1.54 Å, 1 Mn at 1.91 Å, 1 Li at 2.00 Å
O ×8 at 0.1937 0.0306 0.2722; neighbours 1 P at 1.54 Å, 1 Mn at 1.91 Å, 1 Li at 2.13 Å
O ×8 at 0.2160 0.5304 0.1246; neighbours 1 P at 1.51 Å, 1 Mn at 2.13 Å
O ×8 at 0.2284 0.5993 0.3766; neighbours 1 P at 1.55 Å, 1 Mn at 1.96 Å, 1 Li at 2.03 Å
Volume 367.2 Å³ per formula unit, formation energy -1531 kcal/mol


Crystal structure

### Li2Mn3P3O12
Space group P-1 (No. 2), 40 atoms in the conventional cell
Cell: a = 6.411 Å, b = 8.643 Å, c = 8.686 Å, α = 95.95 °, β = 107.87 °, γ = 105.25 °
Li ×2; neighbours 4 O at 1.89–2.07 Å
Li ×2; neighbours 4 O at 2.11–2.23 Å
Mn ×2; neighbours 6 O at 2.07–2.32 Å
Mn ×2; neighbours 6 O at 1.88–2.32 Å
Mn ×2; neighbours 6 O at 2.14–2.30 Å
P ×2; neighbours 4 O at 1.52–1.57 Å
P ×2; neighbours 4 O at 1.52–1.57 Å
P ×2; neighbours 4 O at 1.50–1.56 Å
O ×2; neighbours 1 P at 1.55 Å, 1 Mn at 2.09 Å, 1 Li at 2.13 Å
O ×2; neighbours 1 P at 1.54 Å, 2 Li at 2.11–2.23 Å, 1 Mn at 2.21 Å
O ×2; neighbours 1 P at 1.56 Å, 2 Mn at 1.97–2.32 Å
O ×2; neighbours 1 P at 1.52 Å, 2 Mn at 2.09–2.32 Å
O ×2; neighbours 1 P at 1.57 Å, 2 Mn at 2.12–2.15 Å, 1 Li at 2.15 Å
O ×2; neighbours 1 P at 1.57 Å, 2 Mn at 2.00–2.30 Å
O ×2; neighbours 1 P at 1.52 Å, 1 Li at 1.90 Å, 1 Mn at 2.18 Å
O ×2; neighbours 1 P at 1.53 Å, 1 Li at 1.89 Å, 1 Mn at 2.16 Å
O ×2; neighbours 1 P at 1.56 Å, 1 Mn at 1.88 Å, 1 Li at 2.07 Å
O ×2; neighbours 1 P at 1.52 Å, 1 Li at 1.95 Å, 1 Mn at 2.07 Å
O ×2; neighbours 1 P at 1.56 Å, 2 Mn at 1.90–2.22 Å
O ×2; neighbours 1 P at 1.50 Å, 2 Mn at 2.14–2.18 Å
Volume 216.4 Å³ per formula unit, formation energy -1153 kcal/mol